# Relaxed crystal structure (calculated, from a machine-learned potential, ±3 kJ/mol per atom)

### Rb2LaBr5
Space group Pnma (No. 62), 32 atoms in the conventional cell
Cell: a = 13.515 Å, b = 9.382 Å, c = 8.509 Å
Rb ×8; neighbours 9 Br at 3.38–4.04 Å
La ×4; neighbours 7 Br at 2.95–3.06 Å
Br ×4; neighbours 1 La at 2.95 Å, 4 Rb at 3.47–3.52 Å
Br ×8; neighbours 2 La at 3.03–3.06 Å, 3 Rb at 3.58–4.04 Å
Br ×4; neighbours 1 La at 2.98 Å, 4 Rb at 3.38–3.41 Å
Br ×4; neighbours 1 La at 2.97 Å, 4 Rb at 3.38–3.42 Å
Volume 269.7 Å³ per formula unit, formation energy -1695 kJ/mol


# Reactions of solids, 0 K

3 RbBr + NdI3 -> 3 RbI + NdBr3   -20 ± 1.7 kcal/mol
3 BeI2 + Ca3N2 -> Be3N2 + 3 CaI2   -281 ± 11 kcal/mol


# Crystal structures of RbCaBr3 (±3 kJ/mol)

1) Pnma, 170.0 Å³ per formula unit, energy above the lowest 1.4 kJ/mol
   Rb: 9 Br at 3.39–4.42 Å
   Ca: 6 Br at 2.85–2.88 Å
   Br: 2 Ca at 2.87 Å, 3 Rb at 3.41–3.82 Å
   Br: 2 Ca at 2.85 Å, 3 Rb at 3.39–4.42 Å
2) Cm, 178.2 Å³ per formula unit, energy above the lowest 20.0 kJ/mol
   Rb: 12 Br at 3.92–4.04 Å
   Ca: 6 Br at 2.81 Å
   Br: 2 Ca at 2.81 Å, 4 Rb at 3.92–4.04 Å
   Br: 2 Ca at 2.81 Å, 4 Rb at 3.94–4.02 Å
3) Pnma, 162.9 Å³ per formula unit, energy above the lowest 0.0 kJ/mol
   Rb: 9 Br at 3.47–4.02 Å
   Ca: 6 Br at 2.79–2.93 Å
   Br: 2 Ca at 2.88 Å, 3 Rb at 3.53–3.71 Å
   Br: 3 Ca at 2.92 Å, 2 Rb at 3.57–4.02 Å
   Br: 1 Ca at 2.79 Å, 4 Rb at 3.47 Å
4) Pm-3m, 177.8 Å³ per formula unit, energy above the lowest 20.0 kJ/mol
   Rb: 12 Br at 3.98 Å
   Ca: 6 Br at 2.81 Å
   Br: 2 Ca at 2.81 Å, 4 Rb at 3.98 Å